Polymorphs of KMg6Sn (computed, ±5 kJ/mol)

A) Pm, 209.8 Å³ per formula unit, relative energy 25.9 kJ/mol; a = 6.364 Å, b = 5.039 Å, c = 6.822 Å, β = 106.5 °
   K (0.636, 0.000, 0.411): 2 Sn at 3.25–3.50 Å, 11 Mg at 3.37–3.65 Å, 2 K at 5.04 Å
   Mg (0.168, 0.000, 0.797): 8 Mg at 3.07–3.47 Å, 1 Sn at 3.16 Å, 1 K at 3.65 Å
   Mg (0.670, 0.000, 0.912): 1 Sn at 3.02 Å, 6 Mg at 3.07–3.47 Å, 2 K at 3.37–3.47 Å
   Mg (0.344, 0.500, 0.082): 6 Mg at 3.18–3.40 Å, 2 Sn at 3.28 Å, 2 K at 3.53 Å
   Mg (0.865, 0.500, 0.211): 2 Sn at 2.92 Å, 6 Mg at 3.18–3.42 Å, 2 K at 3.38 Å
   Mg (0.337, 0.500, 0.607): 6 Mg at 3.16–3.42 Å, 2 K at 3.63 Å
   Mg (0.877, 0.500, 0.739): 8 Mg at 3.08–3.30 Å, 2 K at 3.43 Å
   Sn (0.105, 0.000, 0.240): 6 Mg at 2.92–3.28 Å, 2 K at 3.25–3.50 Å
B) Pm, 214.4 Å³ per formula unit, relative energy 0.0 kJ/mol; a = 5.657 Å, b = 4.955 Å, c = 7.653 Å, β = 91.9 °
   K (0.312, 0.500, 0.512): 12 Mg at 3.48–3.94 Å, 2 Sn at 3.53 Å, 2 K at 4.96 Å
   Mg (0.645, 0.000, 0.993): 8 Mg at 3.08–3.27 Å, 2 Sn at 3.12–3.21 Å
   Mg (0.162, 0.000, 0.197): 1 Sn at 2.99 Å, 7 Mg at 3.06–3.27 Å, 2 K at 3.54 Å
   Mg (0.802, 0.000, 0.487): 1 Sn at 3.01 Å, 5 Mg at 3.06–3.35 Å, 4 K at 3.73–3.80 Å
   Mg (0.818, 0.500, 0.783): 2 Sn at 3.04 Å, 7 Mg at 3.13–3.38 Å, 2 K at 3.48–3.53 Å
   Mg (0.323, 0.500, 0.998): 2 Sn at 3.06 Å, 8 Mg at 3.06–3.42 Å, 2 K at 3.72–3.94 Å
   Mg (0.811, 0.500, 0.224): 9 Mg at 3.17–3.42 Å, 2 K at 3.53–3.63 Å
   Sn (0.128, 0.000, 0.807): 8 Mg at 2.99–3.21 Å, 2 K at 3.53 Å


Polymorphs of KMg6V (±7 meV/atom)

a) Pmm2, 196.9 Å³ per formula unit, energy above the lowest 41 meV/atom; a = 5.114 Å, b = 7.029 Å, c = 5.477 Å
   K (0.000, 0.500, 0.440): 14 Mg at 3.37–4.04 Å
   Mg (0.500, 0.207, 0.582): 6 Mg at 2.91–3.22 Å, 2 V at 3.05–3.15 Å, 2 K at 3.37 Å
   Mg (0.500, 0.500, 0.011): 6 Mg at 3.13–3.28 Å, 4 K at 3.47–4.04 Å, 2 V at 3.54 Å
   Mg (0.000, 0.213, 0.940): 7 Mg at 2.99–3.28 Å, 2 V at 3.08 Å, 2 K at 3.40 Å
   Mg (0.000, 0.000, 0.412): 8 Mg at 2.99–3.26 Å, 2 V at 3.10 Å, 2 K at 3.52 Å
   V (0.500, 0.000, 0.093): 12 Mg at 3.05–3.54 Å

b) P4/mmm, 200.3 Å³ per formula unit, energy above the lowest 0 meV/atom; a = 7.808 Å, c = 3.285 Å
   K (0.500, 0.500, 0.500): 2 K at 3.29 Å, 12 Mg at 3.61–3.90 Å
   Mg (0.000, 0.500, 0.500): 10 Mg at 3.24–3.29 Å, 2 K at 3.90 Å
   Mg (0.791, 0.209, 0.000): 2 V at 2.83 Å, 8 Mg at 3.24–3.29 Å, 2 K at 3.61 Å
   V (0.000, 0.000, 0.500): 8 Mg at 2.83 Å, 2 V at 3.29 Å